## Polymorphs of Li20Si3P3S23Cl (computed, ±30 kJ/mol)

A) P1, 943.1 Å³ per formula unit, energy above the lowest 31.1 kJ/mol; a = 8.538 Å, b = 8.813 Å, c = 12.533 Å, α = 89.8 °, β = 89.6 °, γ = 90.0 °
   Li: 3 to 6 S at 2.34–2.77 Å, 0 to 1 Cl at 2.53–2.88 Å
   Si: 3 to 4 S at 2.08–2.15 Å, 0 to 1 Cl at 2.19 Å
   P: 4 S at 2.02–2.06 Å
   S: 0 to 1 P at 2.02–2.06 Å, 3 to 4 Li at 2.34–2.77 Å, 0 to 1 Si at 2.08–2.15 Å
   Cl: 1 Si at 2.19 Å, 3 Li at 2.53–2.88 Å

B) Pm, 946.2 Å³ per formula unit, energy above the lowest 76.6 kJ/mol; a = 8.699 Å, b = 8.702 Å, c = 12.500 Å, β = 90.3 °
   Li: 3 to 6 S at 2.34–2.76 Å, 0 to 1 Cl at 2.37–2.76 Å
   Si: 3 to 4 S at 2.07–2.17 Å, 0 to 1 Cl at 2.24 Å
   P: 4 S at 2.02–2.07 Å
   S: 0 to 1 Si at 2.07–2.17 Å, 3 to 5 Li at 2.34–2.76 Å, 0 to 1 P at 2.02–2.07 Å
   Cl: 1 Si at 2.24 Å, 3 Li at 2.37–2.76 Å

C) P1, 941.3 Å³ per formula unit, energy above the lowest 0.0 kJ/mol; a = 8.627 Å, b = 8.648 Å, c = 12.617 Å, α = 90.1 °, β = 90.5 °, γ = 90.2 °
   Li: 3 to 6 S at 2.32–2.87 Å, 0 to 1 Cl at 2.42–2.51 Å
   Si: 3 to 4 S at 2.07–2.15 Å, 0 to 1 Cl at 2.21 Å
   P: 4 S at 2.01–2.07 Å
   S: 0 to 1 P at 2.01–2.07 Å, 3 to 4 Li at 2.32–2.87 Å, 0 to 1 Si at 2.07–2.15 Å
   Cl: 1 Si at 2.21 Å, 2 Li at 2.42–2.51 Å

## Polymorphs of Li24Cr5Ti7O36 (±50 kJ/mol)

A) P1, 612.7 Å³ per formula unit, relative energy 26.2 kJ/mol; a = 4.977 Å, b = 9.625 Å, c = 13.207 Å, α = 80.6 °, β = 79.4 °, γ = 85.4 °
   Li: 6 O at 1.98–2.26 Å
   Ti: 6 O at 1.90–2.03 Å, 0 to 2 Ti at 2.88 Å
   Cr: 6 O at 1.84–1.99 Å
   O: 1 to 2 Ti at 1.90–2.03 Å, 0 to 1 Cr at 1.84–1.99 Å, 4 Li at 1.98–2.26 Å
B) P1, 613.7 Å³ per formula unit, relative energy 10.4 kJ/mol; a = 4.983 Å, b = 9.616 Å, c = 13.218 Å, α = 97.3 °, β = 100.7 °, γ = 94.7 °
   Li: 6 O at 2.00–2.31 Å
   Ti: 6 O at 1.88–2.05 Å, 0 to 1 Ti at 2.89 Å
   Cr: 6 O at 1.82–1.99 Å
   O: 0 to 2 Cr at 1.82–1.99 Å, 0 to 2 Ti at 1.88–2.05 Å, 4 Li at 2.00–2.31 Å
C) P1, 613.8 Å³ per formula unit, relative energy 6.6 kJ/mol; a = 4.976 Å, b = 9.617 Å, c = 13.242 Å, α = 97.4 °, β = 100.8 °, γ = 94.5 °
   Li: 6 O at 2.00–2.27 Å
   Ti: 6 O at 1.88–2.06 Å, 0 to 2 Ti at 2.89 Å
   Cr: 6 O at 1.83–1.98 Å
   O: 0 to 2 Cr at 1.83–1.98 Å, 0 to 2 Ti at 1.88–2.06 Å, 4 Li at 2.00–2.27 Å
D) P1, 613.8 Å³ per formula unit, relative energy 0.0 kJ/mol; a = 4.991 Å, b = 9.616 Å, c = 13.194 Å, α = 97.1 °, β = 100.6 °, γ = 94.8 °
   Li: 6 O at 1.99–2.27 Å
   Ti: 6 O at 1.88–2.05 Å, 0 to 2 Ti at 2.88 Å
   Cr: 6 O at 1.82–2.00 Å
   O: 0 to 2 Ti at 1.88–2.05 Å, 0 to 2 Cr at 1.82–2.00 Å, 4 Li at 1.99–2.27 Å

## Polymorphs of Li24MnCr11O36 (±7 meV/atom)

1) C2, 593.9 Å³ per formula unit, relative energy 0 meV/atom
   Li: 6 O at 2.01–2.23 Å
   Mn: 6 O at 1.89–1.92 Å
   Cr: 6 O at 1.83–1.98 Å
   O: 1 to 2 Cr at 1.83–1.98 Å, 4 Li at 2.01–2.23 Å, 0 to 1 Mn at 1.89–1.92 Å
2) P1, 596.6 Å³ per formula unit, relative energy 0 meV/atom
   Li: 6 O at 1.98–2.27 Å
   Mn: 6 O at 1.87–1.94 Å
   Cr: 6 O at 1.80–2.02 Å
   O: 1 to 2 Cr at 1.80–2.02 Å, 4 Li at 1.98–2.27 Å, 0 to 1 Mn at 1.87–1.94 Å
3) P1, 595.2 Å³ per formula unit, relative energy 2 meV/atom
   Li: 6 O at 1.98–2.26 Å
   Mn: 6 O at 1.87–1.95 Å
   Cr: 6 O at 1.81–2.00 Å
   O: 1 to 2 Cr at 1.81–2.00 Å, 4 Li at 1.98–2.26 Å, 0 to 1 Mn at 1.87–1.95 Å
4) P1, 593.9 Å³ per formula unit, relative energy 0 meV/atom
   Li: 6 O at 2.01–2.22 Å
   Mn: 6 O at 1.89–1.92 Å
   Cr: 6 O at 1.83–1.97 Å
   O: 1 to 2 Cr at 1.83–1.97 Å, 4 Li at 2.01–2.22 Å, 0 to 1 Mn at 1.89–1.92 Å

## Polymorphs of Li2AgBi

a) F-43m, 75.9 Å³ per formula unit, relative energy 0 meV/atom; a = 6.721 Å
   Li (0.750, 0.250, 0.250): 4 Bi at 2.91 Å, 4 Li at 2.91 Å, 6 Ag at 3.36 Å
   Li (0.000, 0.000, 0.000): 4 Li at 2.91 Å, 4 Ag at 2.91 Å, 6 Bi at 3.36 Å
   Ag (0.250, 0.750, 0.750): 10 Li at 2.91–3.36 Å, 4 Bi at 2.91 Å
   Bi (0.000, 0.000, 0.500): 4 Ag at 2.91 Å, 10 Li at 2.91–3.36 Å
b) Fm-3m, 72.3 Å³ per formula unit, relative energy 17 meV/atom; a = 6.612 Å
   Li (0.250, 0.250, 0.250): 4 Bi at 2.86 Å, 4 Ag at 2.86 Å
   Ag (0.000, 0.000, 0.500): 8 Li at 2.86 Å, 6 Bi at 3.31 Å
   Bi (0.500, 0.500, 0.000): 8 Li at 2.86 Å, 6 Ag at 3.31 Å

## Polymorphs of Li2AgF3 (±0.9 kcal/mol)

1) Pnnm, 63.2 Å³ per formula unit, energy above the lowest 3.7 kcal/mol; a = 5.025 Å, b = 8.935 Å, c = 2.815 Å
   Li (0.513, 0.838, 0.000): 5 F at 1.87–2.02 Å
   Ag (0.000, 0.000, 0.500): 6 F at 2.42–2.51 Å
   F (0.500, 0.000, 0.500): 4 Li at 2.02 Å, 2 Ag at 2.51 Å
   F (0.876, 0.791, 0.000): 3 Li at 1.87–1.94 Å, 2 Ag at 2.42 Å
2) Cm, 63.8 Å³ per formula unit, energy above the lowest 7.0 kcal/mol; a = 5.323 Å, b = 9.018 Å, c = 5.483 Å, β = 104.3 °
   Li (0.434, 0.500, 0.910): 4 F at 1.86–1.93 Å
   Li (0.998, 0.841, 0.486): 6 F at 1.94–2.34 Å
   Li (0.964, 0.500, 0.526): 5 F at 1.92–2.08 Å
   Ag (0.993, 0.671, 0.014): 6 F at 2.27–2.54 Å
   F (0.243, 0.649, 0.714): 4 Li at 1.86–2.34 Å, 2 Ag at 2.37–2.45 Å
   F (0.341, 0.500, 0.228): 3 Li at 1.93–2.04 Å, 2 Ag at 2.47 Å
   F (0.798, 0.669, 0.339): 3 Li at 1.92–1.96 Å, 2 Ag at 2.27–2.54 Å
   F (0.695, 0.500, 0.728): 4 Li at 1.90–2.05 Å, 2 Ag at 2.48 Å
3) Pnma, 62.2 Å³ per formula unit, energy above the lowest 3.2 kcal/mol; a = 5.100 Å, b = 2.857 Å, c = 17.084 Å
   Li (0.107, 0.250, 0.373): 5 F at 1.86–2.03 Å
   Li (0.264, 0.750, 0.503): 6 F at 1.97–2.14 Å
   Ag (0.114, 0.750, 0.172): 5 F at 2.22–2.53 Å
   F (0.087, 0.250, 0.565): 5 Li at 2.00–2.14 Å, 1 Ag at 2.37 Å
   F (0.146, 0.750, 0.301): 2 Li at 1.90 Å, 2 Ag at 2.22–2.43 Å
   F (0.089, 0.750, 0.934): 4 Li at 1.86–2.00 Å, 2 Ag at 2.53 Å
4) P6_3/mcm, 63.2 Å³ per formula unit, energy above the lowest 9.6 kcal/mol; a = 5.257 Å, c = 5.283 Å
   Li (0.667, 0.333, 0.500): 6 F at 2.05 Å
   Ag (0.000, 0.000, 0.250): 3 F at 2.22 Å, 2 Ag at 2.64 Å
   F (0.577, 0.577, 0.750): 4 Li at 2.05 Å, 1 Ag at 2.22 Å
5) C2/c, 65.8 Å³ per formula unit, energy above the lowest 6.0 kcal/mol; a = 5.076 Å, b = 10.554 Å, c = 5.159 Å, β = 107.7 °
   Li (0.000, 0.745, 0.750): 6 F at 2.04–2.07 Å
   Li (0.500, 0.851, 0.750): 4 F at 1.85 Å
   Ag (0.000, 0.940, 0.250): 6 F at 2.39–2.51 Å
   F (0.725, 0.879, 0.533): 3 Li at 1.85–2.06 Å, 2 Ag at 2.39–2.42 Å
   F (0.250, 0.750, 0.500): 4 Li at 1.85–2.07 Å, 2 Ag at 2.51 Å
6) P-3m1, 58.8 Å³ per formula unit, energy above the lowest 0.0 kcal/mol; a = 2.917 Å, c = 7.983 Å
   Li (0.667, 0.333, 0.358): 6 F at 2.01–2.03 Å
   Ag (0.000, 0.000, 0.000): 6 F at 2.44 Å
   F (0.667, 0.333, 0.780): 3 Li at 2.01 Å, 3 Ag at 2.44 Å
   F (0.000, 0.000, 0.500): 6 Li at 2.03 Å
7) Pnma, 65.2 Å³ per formula unit, energy above the lowest 10.2 kcal/mol; a = 12.322 Å, b = 2.895 Å, c = 7.315 Å
   Li (0.017, 0.750, 0.856): 5 F at 1.90–2.18 Å
   Li (0.083, 0.250, 0.528): 5 F at 1.84–2.05 Å
   Ag (0.237, 0.750, 0.317): 5 F at 2.34–2.45 Å
   F (0.044, 0.750, 0.340): 5 Li at 1.84–2.18 Å, 1 Ag at 2.39 Å
   F (0.094, 0.250, 0.964): 3 Li at 1.90 Å, 1 Ag at 2.34 Å
   F (0.161, 0.750, 0.626): 2 Li at 1.88 Å, 3 Ag at 2.37–2.45 Å

## Polymorphs of Li2AgF4 (±5 kJ/mol)

A) P4/mcc, 109.0 Å³ per formula unit, relative energy 71.7 kJ/mol; a = 6.250 Å, c = 5.579 Å
   Li: 4 F at 1.90 Å
   Ag: 4 F at 2.04 Å
   F: 2 Li at 1.90 Å, 1 Ag at 2.04 Å

B) Pna2_1, 82.8 Å³ per formula unit, relative energy 28.0 kJ/mol; a = 18.881 Å, b = 10.518 Å, c = 5.006 Å
   Li: 4 to 5 F at 1.79–2.07 Å
   Ag: 4 to 6 F at 2.02–2.44 Å
   F: 1 to 3 Li at 1.79–2.07 Å, 0 to 2 Ag at 2.02–2.44 Å

C) R-3, 92.8 Å³ per formula unit, relative energy 30.1 kJ/mol; a = 13.577 Å, c = 10.462 Å
   Li: 4 F at 1.78–1.98 Å
   Ag: 4 F at 2.04–2.08 Å
   F: 2 Li at 1.78–1.98 Å, 1 Ag at 2.04–2.08 Å

D) C2/c, 74.8 Å³ per formula unit, relative energy 0.0 kJ/mol; a = 11.016 Å, b = 5.727 Å, c = 4.950 Å, β = 106.6 °
   Li: 6 F at 1.95–2.05 Å
   Ag: 4 F at 2.07 Å
   F: 3 Li at 1.95–2.05 Å, 1 Ag at 2.07 Å

E) C2/m, 83.1 Å³ per formula unit, relative energy 2.6 kJ/mol; a = 6.067 Å, b = 8.602 Å, c = 3.216 Å, β = 97.8 °
   Li: 4 F at 1.85–1.88 Å
   Ag: 6 F at 2.06–2.57 Å
   F: 2 Li at 1.85–1.88 Å, 1 to 2 Ag at 2.06–2.57 Å